# Li2FeSiO4 polymorphs (computed, machine-learned potential, ±7 meV/atom)

a) Pnma, 82.9 Å³ per formula unit, energy above the lowest 7 meV/atom
   Li: 4 O at 1.92–2.02 Å
   Fe: 4 O at 1.97–2.09 Å
   Si: 4 O at 1.63 Å
   O: 1 Si at 1.63 Å, 2 Li at 1.92 Å, 1 Fe at 2.01 Å
   O: 1 Si at 1.63 Å, 2 Li at 1.95 Å, 1 Fe at 2.09 Å
   O: 1 Si at 1.63 Å, 2 Li at 1.93–2.02 Å, 1 Fe at 1.97 Å

b) Pna2_1, 82.4 Å³ per formula unit, energy above the lowest 9 meV/atom
   Li: 4 O at 1.94–2.05 Å
   Li: 4 O at 1.91–2.01 Å
   Fe: 4 O at 1.97–2.04 Å
   Si: 4 O at 1.63 Å
   O: 1 Si at 1.63 Å, 2 Li at 1.97 Å, 1 Fe at 1.98 Å
   O: 1 Si at 1.63 Å, 2 Li at 1.91–1.94 Å, 1 Fe at 1.99 Å
   O: 1 Si at 1.64 Å, 2 Li at 1.97 Å, 1 Fe at 1.97 Å
   O: 1 Si at 1.64 Å, 2 Li at 2.01–2.05 Å, 1 Fe at 2.04 Å

c) Pna2_1, 84.1 Å³ per formula unit, energy above the lowest 12 meV/atom
   Li: 4 O at 1.91–2.01 Å
   Li: 4 O at 1.93–2.01 Å
   Fe: 4 O at 1.95–2.07 Å
   Si: 4 O at 1.63 Å
   O: 1 Si at 1.63 Å, 2 Li at 1.95–2.01 Å, 1 Fe at 1.98 Å
   O: 1 Si at 1.63 Å, 2 Li at 1.91–1.93 Å, 1 Fe at 1.99 Å
   O: 1 Si at 1.64 Å, 2 Li at 1.99 Å, 1 Fe at 2.07 Å
   O: 1 Si at 1.64 Å, 1 Fe at 1.95 Å, 2 Li at 1.95–2.01 Å

d) Pnma, 81.7 Å³ per formula unit, energy above the lowest 0 meV/atom
   Li: 4 O at 1.92–1.98 Å
   Fe: 4 O at 1.98–2.06 Å
   Si: 4 O at 1.63 Å
   O: 1 Si at 1.63 Å, 2 Li at 1.93–1.98 Å, 1 Fe at 1.98 Å
   O: 1 Si at 1.63 Å, 2 Li at 1.92 Å, 1 Fe at 2.03 Å
   O: 1 Si at 1.64 Å, 2 Li at 1.94 Å, 1 Fe at 2.06 Å